## Polymorphs of SnI4 (computed, machine-learned potential, ±7 meV/atom)

A) Pa-3, 218.6 Å³ per formula unit, relative energy 0 meV/atom
   Sn: 4 I at 2.66 Å
   I: 1 Sn at 2.66 Å
   I: 1 Sn at 2.67 Å

B) P-43m, 221.0 Å³ per formula unit, relative energy 26 meV/atom
   Sn: 4 I at 2.67 Å
   I: 1 Sn at 2.67 Å

* * *

## Polymorphs of SnN2F6 (±1.4 kcal/mol)

A) P1, 153.9 Å³ per formula unit, relative energy 17.4 kcal/mol; a = 4.133 Å, b = 6.204 Å, c = 6.589 Å, α = 112.3 °, β = 98.8 °, γ = 91.0 °
   Sn: 4 F at 1.87 Å
   N: 1 F at 1.32 Å
   F: 0 to 1 Sn at 1.87 Å, 0 to 1 N at 1.32 Å
B) P1, 147.5 Å³ per formula unit, relative energy 0.0 kcal/mol; a = 3.262 Å, b = 7.081 Å, c = 7.488 Å, α = 111.9 °, β = 102.4 °, γ = 103.2 °
   Sn: 6 F at 1.86–2.06 Å
   N: 1 F at 1.32 Å
   F: 0 to 2 Sn at 1.86–2.06 Å, 0 to 1 N at 1.32 Å